## Relaxed crystal structures (calculated, machine-learned potential, ±6 kJ/mol per atom)

Mn3SnO8
Space group P6_3mc (No. 186), 24 atoms in the conventional cell
Cell: a = 5.685 Å, c = 9.258 Å
Mn ×6 at 0.8324 0.6648 0.7134; neighbours 6 O at 1.90 Å
Sn ×2 at 0.6667 0.3333 0.9924; neighbours 6 O at 2.01–2.11 Å
O ×6 at 0.8410 0.6820 0.1045; neighbours 2 Mn at 1.90 Å, 1 Sn at 2.01 Å
O ×6 at 0.5165 0.4835 0.8299; neighbours 2 Mn at 1.90 Å, 1 Sn at 2.11 Å
O ×2 at 0.6667 0.3333 0.6072; neighbours 3 Mn at 1.91 Å
O ×2 at 0.0000 0.0000 0.8151; neighbours 3 Mn at 1.90 Å
Volume 129.6 Å³ per formula unit, formation energy -2088 kJ/mol
Same arrangement of atoms: Co3WO8, Co3VO8, Co3CrO8, Co3TiO8

Tb3Ir
Space group Pnma (No. 62), 16 atoms in the conventional cell
Cell: a = 7.223 Å, b = 9.249 Å, c = 6.310 Å
Tb ×8 at 0.6766 0.0614 0.8315; neighbours 3 Ir at 2.85–3.22 Å, 11 Tb at 3.49–3.95 Å
Tb ×4 at 0.5341 0.2500 0.3693; neighbours 3 Ir at 2.76–3.83 Å, 12 Tb at 3.50–3.95 Å
Ir ×4 at 0.8827 0.2500 0.5492; neighbours 9 Tb at 2.76–3.83 Å
Volume 105.4 Å³ per formula unit, formation energy -202 kJ/mol

U2Al3Sn3
Space group Pmmm (No. 47), 8 atoms in the conventional cell
Cell: a = 4.387 Å, b = 4.431 Å, c = 8.882 Å
U ×2 at 0.5000 0.0000 0.7526; neighbours 6 Al at 3.11 Å, 6 Sn at 3.12–3.15 Å, 6 U at 4.39–4.49 Å
Al ×2 at 0.0000 0.5000 0.7647; neighbours 6 Sn at 3.03–3.23 Å, 4 U at 3.12 Å
Al ×1 at 0.0000 0.0000 0.0000; neighbours 4 U at 3.11 Å, 4 Sn at 3.12 Å
Sn ×1 at 0.0000 0.0000 0.5000; neighbours 4 Sn at 3.12 Å, 4 U at 3.14 Å, 4 Al at 3.23 Å
Sn ×1 at 0.5000 0.5000 0.0000; neighbours 8 Al at 3.03–3.12 Å, 4 U at 3.12 Å
Sn ×1 at 0.5000 0.5000 0.5000; neighbours 4 Sn at 3.12 Å, 4 U at 3.15 Å, 4 Al at 3.22 Å
Volume 172.7 Å³ per formula unit, formation energy -239 kJ/mol

Rb2Au3Tl
Space group Pmma (No. 51), 12 atoms in the conventional cell
Cell: a = 5.595 Å, b = 6.738 Å, c = 8.991 Å
Rb ×2 at 0.7500 0.5000 0.6336; neighbours 10 Au at 3.50–3.84 Å, 4 Rb at 3.69–4.01 Å, 3 Tl at 3.85–3.94 Å
Rb ×2 at 0.7500 0.0000 0.8749; neighbours 8 Au at 3.44–3.94 Å, 4 Rb at 3.59–4.01 Å, 6 Tl at 3.81–4.41 Å
Tl ×2 at 0.2500 0.5000 0.9282; neighbours 2 Au at 2.73 Å, 2 Tl at 3.08 Å, 9 Rb at 3.81–4.41 Å
Au ×2 at 0.5000 0.0000 0.5000; neighbours 6 Au at 2.78–2.80 Å, 6 Rb at 3.65–3.84 Å
Au ×4 at 0.2500 0.2092 0.7163; neighbours 1 Tl at 2.73 Å, 3 Au at 2.78–2.82 Å, 6 Rb at 3.44–3.94 Å
Volume 169.5 Å³ per formula unit, formation energy -100 kJ/mol

SbPS4
Space group P-1 (No. 2), 72 atoms in the conventional cell
Cell: a = 6.270 Å, b = 12.950 Å, c = 22.322 Å, α = 89.83 °, β = 89.94 °, γ = 88.23 °
Sb ×2 at 0.1124 0.5075 0.6793; neighbours 4 S at 2.50–2.91 Å
Sb ×2 at 0.8673 0.7729 0.0857; neighbours 4 S at 2.50–2.91 Å
Sb ×2 at 0.3549 0.0059 0.1790; neighbours 4 S at 2.50–2.91 Å
Sb ×2 at 0.6310 0.2728 0.5859; neighbours 4 S at 2.50–2.91 Å
Sb ×2 at 0.8539 0.9844 0.3432; neighbours 4 S at 2.50–2.90 Å
Sb ×2 at 0.6175 0.4844 0.8433; neighbours 4 S at 2.50–2.91 Å
P ×2 at 0.6206 0.2950 0.9469; neighbours 4 S at 2.02–2.07 Å
P ×2 at 0.1043 0.5688 0.8254; neighbours 4 S at 2.02–2.07 Å
P ×2 at 0.3954 0.4779 0.3714; neighbours 4 S at 2.02–2.07 Å
P ×2 at 0.8602 0.0219 0.1283; neighbours 4 S at 2.02–2.07 Å
P ×2 at 0.6429 0.9329 0.6748; neighbours 4 S at 2.02–2.07 Å
P ×2 at 0.8713 0.7959 0.4474; neighbours 4 S at 2.02–2.07 Å
S ×2 at 0.6226 0.1466 0.3491; neighbours 1 P at 2.06 Å, 1 Sb at 2.52 Å
S ×2 at 0.3271 0.5944 0.5993; neighbours 1 P at 2.06 Å, 1 Sb at 2.52 Å
S ×2 at 0.4392 0.9203 0.3022; neighbours 1 P at 2.02 Å, 1 Sb at 2.90 Å
S ×2 at 0.4493 0.7424 0.1385; neighbours 1 P at 2.02 Å, 1 Sb at 2.91 Å
S ×2 at 0.7591 0.4379 0.9447; neighbours 1 P at 2.07 Å, 1 Sb at 2.50 Å
S ×2 at 0.6517 0.1352 0.1571; neighbours 1 P at 2.04 Å, 1 Sb at 2.59 Å
S ×2 at 0.3256 0.3031 0.5099; neighbours 1 P at 2.04 Å, 1 Sb at 2.58 Å
S ×2 at 0.0428 0.4217 0.8025; neighbours 1 P at 2.02 Å, 1 Sb at 2.91 Å
S ×2 at 0.6938 0.4186 0.1036; neighbours 1 P at 2.04 Å, 1 Sb at 2.58 Å
S ×2 at 0.2840 0.0610 0.5553; neighbours 1 P at 2.07 Å, 1 Sb at 2.50 Å
S ×2 at 0.7608 0.4473 0.5587; neighbours 1 P at 2.07 Å, 1 Sb at 2.50 Å
S ×2 at 0.7976 0.6357 0.6575; neighbours 1 P at 2.04 Å, 1 Sb at 2.59 Å
S ×2 at 0.3496 0.2980 0.9989; neighbours 1 P at 2.06 Å, 1 Sb at 2.52 Å
S ×2 at 0.2440 0.6376 0.7520; neighbours 1 P at 2.07 Å, 1 Sb at 2.50 Å
S ×2 at 0.8705 0.9058 0.9003; neighbours 1 P at 2.06 Å, 1 Sb at 2.52 Å
S ×2 at 0.8558 0.2010 0.5015; neighbours 1 P at 2.06 Å, 1 Sb at 2.51 Å
S ×2 at 0.1730 0.3534 0.1502; neighbours 1 P at 2.06 Å, 1 Sb at 2.52 Å
S ×2 at 0.1542 0.0798 0.3964; neighbours 1 P at 2.04 Å, 1 Sb at 2.58 Å
S ×2 at 0.8287 0.1946 0.9888; neighbours 1 P at 2.04 Å, 1 Sb at 2.57 Å
S ×2 at 0.5380 0.4142 0.6909; neighbours 1 P at 2.02 Å, 1 Sb at 2.91 Å
S ×2 at 0.2859 0.0530 0.9416; neighbours 1 P at 2.07 Å, 1 Sb at 2.50 Å
S ×2 at 0.0545 0.2431 0.6379; neighbours 1 P at 2.02 Å, 1 Sb at 2.91 Å
S ×2 at 0.2053 0.1348 0.2522; neighbours 1 P at 2.07 Å, 1 Sb at 2.50 Å
S ×2 at 0.0603 0.0865 0.8096; neighbours 1 P at 2.02 Å, 1 Sb at 2.91 Å
Volume 151.0 Å³ per formula unit, formation energy -180 kJ/mol

GdBi
Space group Fm-3m (No. 225), 8 atoms in the conventional cell
Cell: a = 6.287 Å
Gd ×4 at 0.0000 0.0000 0.0000; neighbours 6 Bi at 3.14 Å, 12 Gd at 4.45 Å
Bi ×4 at 0.0000 0.5000 0.0000; neighbours 6 Gd at 3.14 Å
Volume 62.1 Å³ per formula unit, formation energy -219 kJ/mol
Same arrangement of atoms: NdTe, TmAs, YbZn, ErTe

BaCaI4
Space group Cmm2 (No. 35), 12 atoms in the conventional cell
Cell: a = 10.830 Å, b = 10.879 Å, c = 4.869 Å
Ba ×2 at 0.5000 0.0000 0.5141; neighbours 6 I at 3.38–3.41 Å
Ca ×2 at 0.0000 0.0000 0.0177; neighbours 6 I at 3.10–3.16 Å
I ×4 at 0.0000 0.7149 0.0143; neighbours 1 Ca at 3.10 Å, 2 Ba at 3.38 Å
I ×4 at 0.8144 0.0000 0.5189; neighbours 2 Ca at 3.15 Å, 1 Ba at 3.41 Å
Volume 286.8 Å³ per formula unit, formation energy -1097 kJ/mol

Na4Zn2Al2SiS5O24
Space group P1 (No. 1), 114 atoms in the conventional cell
Cell: a = 8.509 Å, b = 8.530 Å, c = 21.390 Å, α = 90.35 °, β = 90.11 °, γ = 119.89 °
Na: neighbours 6 to 8 O at 2.22–3.04 Å
Al: neighbours 6 O at 1.73–2.08 Å
Zn: neighbours 5 to 6 O at 1.87–2.33 Å
Si: neighbours 4 O at 1.60–1.65 Å
S: neighbours 4 O at 1.44–1.49 Å
O: neighbours 0 to 1 S at 1.44–1.49 Å, 0 to 1 Zn at 1.87–2.33 Å, 0 to 3 Na at 2.22–3.04 Å, 0 to 1 Al at 1.73–2.08 Å, 0 to 1 Si at 1.60–1.65 Å
Volume 448.6 Å³ per formula unit, formation energy -7800 kJ/mol